## Mixtures of solids and their lowest-energy products at 0 K (calculated)

3 CsI + 2 SbI3 -> Cs3Sb2I9   -70 ± 10 kJ/mol
2 Sb2Se3 + 5 Os -> OsSe2 + 4 OsSbSe   -112 ± 60 kJ/mol
RuCl3 + DyCl3: no products of lower energy found
PCl3 + Hg2Cl2: no products of lower energy found

* * *

GaF3 + Er = Ga + ErF3   -572 ± 10 kJ/mol
PmCl3 + Ac = Pm + AcCl3   -139 ± 10 kJ/mol
In2S3 + Fe: no products of lower energy found
Hf3N4 + LuN: no products of lower energy found